## Mg14HfT, T = Cr, Mo and W, space group Amm2 (No. 38) (computed, from a machine-learned potential, ±1.2 kcal/mol per atom)

compound  a (Å)   b (Å)  c (Å)   volume per formula unit (Å³)  formation energy from the elements (kcal/mol)
Mg14HfCr  10.130  6.251  11.044  349.7                         37
Mg14HfMo  10.141  6.066  11.140  342.7                         46
Mg14HfW   10.130  6.062  11.126  341.6                         60


## Mg6HfEO8, E = Ti, V, Cr, Co, Cu and Zn, space group P4/mmm (No. 123) (±0.03 eV per atom)

| compound | a (Å) | c (Å) | E–O distance (Å) | formation energy from the elements (eV per formula unit) |
| --- | --- | --- | --- | --- |
| Mg6HfTiO8 | 4.311 | 8.622 | 2.14 | -43.23 |
| Mg6HfVO8 | 4.291 | 8.627 | 2.09 | -43.09 |
| Mg6HfCrO8 | 4.283 | 8.843 | 2.14 | -42.25 |
| Mg6HfCoO8 | 4.278 | 8.667 | 2.14 | -42.94 |
| Mg6HfCuO8 | 4.272 | 8.822 | 2.14 | -43.24 |
| Mg6HfZnO8 | 4.287 | 8.674 | 2.11 | -42.49 |


## Crystal structures (±5 kJ/mol per atom)

### Mg6HfV
Space group Amm2 (No. 38), 16 atoms in the conventional cell
Cell: a = 5.014 Å, b = 6.111 Å, c = 11.045 Å
Hf ×2 at 0.5000 0.5000 0.1707; neighbours 10 Mg at 3.05–3.16 Å, 2 V at 3.06 Å
Mg ×4 at 0.5000 0.2517 0.4210; neighbours 8 Mg at 3.03–3.15 Å, 2 V at 3.12–3.19 Å, 2 Hf at 3.15 Å
Mg ×4 at 0.0000 0.7528 0.0860; neighbours 8 Mg at 2.99–3.32 Å, 2 V at 3.06 Å, 2 Hf at 3.09 Å
Mg ×2 at 0.0000 0.0000 0.3201; neighbours 10 Mg at 2.99–3.32 Å, 2 V at 3.02 Å
Mg ×2 at 0.0000 0.5000 0.3276; neighbours 2 Hf at 3.05 Å, 10 Mg at 3.06–3.23 Å
V ×2 at 0.5000 0.0000 0.1681; neighbours 10 Mg at 3.02–3.19 Å, 2 Hf at 3.06 Å
Volume 169.2 Å³ per formula unit, formation energy 179 kJ/mol

### Mg14HfW
Space group P-6m2 (No. 187), 16 atoms in the conventional cell
Cell: a = 6.284 Å, c = 9.956 Å
Hf ×1 at 0.0000 0.0000 0.5000; neighbours 12 Mg at 3.10–3.14 Å
Mg ×3 at 0.9971 0.4985 0.0000; neighbours 10 Mg at 3.04–3.17 Å, 2 W at 3.14 Å
Mg ×3 at 0.0091 0.5046 0.5000; neighbours 10 Mg at 3.03–3.23 Å, 2 Hf at 3.14 Å
Mg ×6 at 0.1590 0.8410 0.2410; neighbours 1 W at 2.96 Å, 10 Mg at 3.00–3.29 Å, 1 Hf at 3.10 Å
Mg ×2 at 0.6667 0.3333 0.2597; neighbours 12 Mg at 3.03–3.15 Å
W ×1 at 0.0000 0.0000 0.0000; neighbours 12 Mg at 2.96–3.14 Å
Volume 340.4 Å³ per formula unit, formation energy 322 kJ/mol
Same arrangement of atoms: Mg14HfSb, Mg14WCd, NaMg14Sn, SrMg14Ce

### Mg14HfW
Space group Amm2 (No. 38), 32 atoms in the conventional cell
Cell: a = 10.130 Å, b = 6.062 Å, c = 11.126 Å
Hf ×2 at 0.5000 0.0000 0.6743; neighbours 2 W at 3.03 Å, 10 Mg at 3.05–3.19 Å
Mg ×2 at 0.0000 0.5000 0.6692; neighbours 12 Mg at 3.03–3.18 Å
Mg ×2 at 0.0000 0.0000 0.6661; neighbours 12 Mg at 3.03–3.20 Å
Mg ×4 at 0.5000 0.7464 0.4235; neighbours 8 Mg at 2.99–3.15 Å, 2 W at 3.14–3.20 Å, 2 Hf at 3.15–3.19 Å
Mg ×4 at 0.0000 0.7517 0.4189; neighbours 12 Mg at 3.01–3.26 Å
Mg ×8 at 0.2603 0.7449 0.5835; neighbours 10 Mg at 2.97–3.29 Å, 1 W at 3.01 Å, 1 Hf at 3.05 Å
Mg ×4 at 0.2647 0.0000 0.3229; neighbours 1 W at 2.92 Å, 11 Mg at 3.04–3.29 Å
Mg ×4 at 0.2476 0.5000 0.3269; neighbours 11 Mg at 3.04–3.22 Å, 1 Hf at 3.07 Å
W ×2 at 0.5000 0.5000 0.6716; neighbours 10 Mg at 2.92–3.20 Å, 2 Hf at 3.03 Å
Volume 341.6 Å³ per formula unit, formation energy 250 kJ/mol

### Mg14YHf
Space group Amm2 (No. 38), 32 atoms in the conventional cell
Cell: a = 10.319 Å, b = 6.435 Å, c = 11.233 Å
Y ×2 at 0.5000 0.5000 0.6712; neighbours 10 Mg at 3.22–3.25 Å, 2 Hf at 3.22 Å
Hf ×2 at 0.5000 0.0000 0.6578; neighbours 10 Mg at 3.14–3.34 Å, 2 Y at 3.22 Å
Mg ×2 at 0.0000 0.5000 0.6678; neighbours 12 Mg at 3.16–3.24 Å
Mg ×2 at 0.0000 0.0000 0.6671; neighbours 12 Mg at 3.15–3.25 Å
Mg ×4 at 0.5000 0.7474 0.4187; neighbours 2 Hf at 3.14–3.34 Å, 8 Mg at 3.14–3.25 Å, 2 Y at 3.22–3.25 Å
Mg ×4 at 0.0000 0.7471 0.4168; neighbours 12 Mg at 3.14–3.26 Å
Mg ×8 at 0.2477 0.7527 0.5838; neighbours 10 Mg at 3.15–3.30 Å, 1 Hf at 3.16 Å, 1 Y at 3.22 Å
Mg ×4 at 0.2447 0.0000 0.3370; neighbours 11 Mg at 3.14–3.28 Å, 1 Y at 3.23 Å
Mg ×4 at 0.2571 0.5000 0.3279; neighbours 11 Mg at 3.14–3.30 Å, 1 Hf at 3.15 Å
Volume 372.9 Å³ per formula unit, formation energy 68 kJ/mol


## Mg6HfX, X = Zr, Nb, Mo and Cd, space group Amm2 (No. 38) (±1.2 kcal/mol per atom)

compound	a (Å)	b (Å)	c (Å)	formation energy from the elements (kcal/mol)
Mg6HfZr	5.039	6.283	11.265	21
Mg6HfNb	4.949	6.135	11.194	31
Mg6HfMo	4.891	6.057	11.109	38
Mg6HfCd	4.984	6.280	11.118	12


## Polymorphs of LiMg6Hf (±7 meV/atom)

1) P-6m2, 175.4 Å³ per formula unit, energy above the lowest 2 meV/atom; a = 6.348 Å, c = 5.025 Å
   Li (0.000, 0.000, 0.500): 12 Mg at 3.11–3.17 Å
   Hf (0.667, 0.333, 0.000): 12 Mg at 3.09–3.17 Å
   Mg (0.504, 0.007, 0.500): 2 Hf at 3.09 Å, 8 Mg at 3.11–3.24 Å, 2 Li at 3.17 Å
   Mg (0.167, 0.334, 0.000): 2 Li at 3.11 Å, 8 Mg at 3.12–3.18 Å, 2 Hf at 3.17 Å
2) P4/mmm, 174.4 Å³ per formula unit, energy above the lowest 0 meV/atom; a = 6.384 Å, c = 4.280 Å
   Li (0.500, 0.500, 0.500): 12 Mg at 3.13–3.19 Å
   Hf (0.000, 0.000, 0.500): 12 Mg at 3.09–3.19 Å, 2 Hf at 4.28 Å
   Mg (0.500, 0.000, 0.500): 8 Mg at 3.11 Å, 2 Li at 3.19 Å, 2 Hf at 3.19 Å
   Mg (0.753, 0.753, 0.000): 2 Hf at 3.09 Å, 8 Mg at 3.11–3.23 Å, 2 Li at 3.13 Å


## Mg6HfX, X = Cr, Mo and W, space group Amm2 (No. 38) (±0.05 eV per atom)

compound  a (Å)  b (Å)  c (Å)   X–Hf distance (Å)  formation energy from the elements (eV per formula unit)
Mg6HfCr   4.935  6.184  11.050  2.90               1.57
Mg6HfMo   4.891  6.057  11.109  2.73               1.65
Mg6HfW    4.898  6.042  11.065  2.75               2.21


## Mg6HfE, E = Cr, Mo and W, space group Amm2 (No. 38) (±5 kJ/mol per atom)

compound,a (Å),b (Å),c (Å),energy of formation (kJ/mol)
Mg6HfCr,4.993,6.135,11.052,167
Mg6HfMo,5.018,5.815,11.191,205
Mg6HfW,5.014,5.824,11.152,263


## Mg14HfQ, Q = V, Cr, Mn, Fe and Co, space group Amm2 (No. 38)

compound  a (Å)   b (Å)  c (Å)   volume per formula unit (Å³)  Q–Mg distance (Å)  energy of formation (kJ/mol)
Mg14HfV   10.145  6.217  11.073  349.2                         3.00               163
Mg14HfCr  10.130  6.251  11.044  349.7                         3.01               153
Mg14HfMn  10.141  6.266  11.052  351.1                         3.04               94
Mg14HfFe  10.078  6.153  11.080  343.5                         2.91               152
Mg14HfCo  10.032  6.097  11.095  339.3                         2.82               127


## Crystal structures (±0.7 kcal/mol per atom)

### Mg14NiHfO16
Space group P4/mmm (No. 123), 32 atoms in the conventional cell
Cell: a = 8.521 Å, c = 4.202 Å
Hf ×1 at 0.0000 0.0000 0.0000; neighbours 6 O at 2.10–2.14 Å
Mg ×2 at 0.5000 0.0000 0.0000; neighbours 6 O at 1.99–2.12 Å
Mg ×4 at 0.5000 0.7447 0.5000; neighbours 6 O at 2.08–2.18 Å
Mg ×4 at 0.0000 0.7386 0.5000; neighbours 6 O at 2.03–2.23 Å
Mg ×4 at 0.7388 0.7388 0.0000; neighbours 6 O at 2.05–2.23 Å
Ni ×1 at 0.5000 0.5000 0.0000; neighbours 6 O at 2.10–2.27 Å
O ×4 at 0.7667 0.5000 0.0000; neighbours 5 Mg at 1.99–2.11 Å, 1 Ni at 2.27 Å
O ×4 at 0.7492 0.0000 0.0000; neighbours 5 Mg at 2.10–2.23 Å, 1 Hf at 2.14 Å
O ×4 at 0.7510 0.7510 0.5000; neighbours 6 Mg at 2.11–2.14 Å
O ×1 at 0.5000 0.5000 0.5000; neighbours 4 Mg at 2.08 Å, 2 Ni at 2.10 Å
O ×2 at 0.5000 0.0000 0.5000; neighbours 6 Mg at 2.03–2.18 Å
O ×1 at 0.0000 0.0000 0.5000; neighbours 2 Hf at 2.10 Å, 4 Mg at 2.23 Å
Volume 305.1 Å³ per formula unit, formation energy -2141 kcal/mol

### MgHfO3
Space group I4mm (No. 107), 10 atoms in the conventional cell
Cell: a = 3.875 Å, c = 10.587 Å
Hf ×2 at 0.5000 0.5000 0.4771; neighbours 5 O at 1.85–2.08 Å
Mg ×2 at 0.0000 0.0000 0.6251; neighbours 5 O at 1.88–2.10 Å
O ×2 at 0.5000 0.5000 0.3024; neighbours 1 Hf at 1.85 Å, 1 Mg at 1.88 Å
O ×4 at 0.5000 0.0000 0.5475; neighbours 2 Hf at 2.08 Å, 2 Mg at 2.10 Å
Volume 79.5 Å³ per formula unit, formation energy -387 kcal/mol

### RbMg6HfO7
Space group Pmm2 (No. 25), 15 atoms in the conventional cell
Cell: a = 4.174 Å, b = 4.180 Å, c = 12.873 Å
Rb ×1 at 0.5000 0.0000 0.9807; neighbours 4 O at 2.66 Å
Hf ×1 at 0.5000 0.0000 0.4683; neighbours 6 O at 2.02–2.12 Å
Mg ×1 at 0.0000 0.5000 0.1059; neighbours 5 O at 2.09–2.36 Å
Mg ×1 at 0.0000 0.5000 0.4411; neighbours 5 O at 1.96–2.12 Å
Mg ×1 at 0.0000 0.0000 0.6817; neighbours 2 O at 2.18 Å
Mg ×1 at 0.0000 0.0000 0.2561; neighbours 5 O at 1.88–2.21 Å
Mg ×1 at 0.5000 0.5000 0.6722; neighbours 2 O at 2.15 Å
Mg ×1 at 0.5000 0.5000 0.2547; neighbours 5 O at 1.88–2.21 Å
O ×1 at 0.5000 0.0000 0.6327; neighbours 1 Hf at 2.12 Å, 4 Mg at 2.15–2.18 Å
O ×1 at 0.5000 0.0000 0.3116; neighbours 1 Hf at 2.02 Å, 4 Mg at 2.21 Å
O ×1 at 0.0000 0.5000 0.2889; neighbours 6 Mg at 1.96–2.36 Å
O ×1 at 0.0000 0.0000 0.1102; neighbours 3 Mg at 1.88–2.09 Å, 2 Rb at 2.67 Å
O ×1 at 0.0000 0.0000 0.4664; neighbours 2 Hf at 2.09 Å, 2 Mg at 2.11 Å
O ×1 at 0.5000 0.5000 0.1089; neighbours 3 Mg at 1.88–2.09 Å, 2 Rb at 2.66 Å
O ×1 at 0.5000 0.5000 0.4705; neighbours 2 Hf at 2.09 Å, 2 Mg at 2.12 Å
Volume 224.6 Å³ per formula unit, formation energy -836 kcal/mol


## Polymorphs of Mg3Hf (±7 meV/atom)

1) Pm-3m, 85.9 Å³ per formula unit, relative energy 0 meV/atom; a = 4.412 Å
   Hf (0.000, 0.000, 0.000): 12 Mg at 3.12 Å
   Mg (0.500, 0.500, 0.000): 8 Mg at 3.12 Å, 4 Hf at 3.12 Å
2) Fm-3m, 85.7 Å³ per formula unit, relative energy 68 meV/atom; a = 6.999 Å
   Hf (0.000, 0.500, 0.000): 14 Mg at 3.03–3.50 Å
   Mg (0.000, 0.000, 0.000): 8 Mg at 3.03 Å, 6 Hf at 3.50 Å
   Mg (0.250, 0.750, 0.750): 10 Mg at 3.03–3.50 Å, 4 Hf at 3.03 Å
3) P6_3/mmc, 85.6 Å³ per formula unit, relative energy 10 meV/atom; a = 6.287 Å, c = 4.999 Å
   Hf (0.333, 0.667, 0.750): 12 Mg at 3.08–3.14 Å
   Mg (0.336, 0.168, 0.750): 4 Hf at 3.08–3.14 Å, 8 Mg at 3.10–3.17 Å